Crystal structures (calculated, machine-learned potential, ±0.05 eV/atom)

### Rh2CdIn
Space group Fm-3m (No. 225), 16 atoms in the conventional cell
Cell: a = 6.331 Å
Cd ×4 at 0.5000 0.5000 0.5000; neighbours 8 Rh at 2.74 Å, 6 In at 3.17 Å
In ×4 at 0.5000 0.0000 0.5000; neighbours 8 Rh at 2.74 Å, 6 Cd at 3.17 Å
Rh ×8 at 0.2500 0.2500 0.2500; neighbours 4 In at 2.74 Å, 4 Cd at 2.74 Å, 6 Rh at 3.17 Å
Volume 63.5 Å³ per formula unit, formation energy -0.418 eV/atom

### LaIr2As2
Space group P4/nmm (No. 129), 10 atoms in the conventional cell, origin choice 2
Cell: a = 4.286 Å, c = 9.951 Å
La ×2 at 0.7500 0.7500 0.2448; neighbours 9 As at 3.24–3.92 Å, 9 Ir at 3.29–3.60 Å, 4 La at 4.29 Å
As ×2 at 0.7500 0.2500 0.0000; neighbours 4 Ir at 2.44 Å, 4 La at 3.24 Å
As ×2 at 0.7500 0.7500 0.6386; neighbours 5 Ir at 2.44–2.55 Å, 5 La at 3.24–3.92 Å
Ir ×2 at 0.7500 0.2500 0.5000; neighbours 4 As at 2.55 Å, 4 Ir at 3.03 Å, 4 La at 3.32 Å
Ir ×2 at 0.7500 0.7500 0.8835; neighbours 5 As at 2.44 Å, 5 La at 3.29–3.60 Å
Volume 91.4 Å³ per formula unit, formation energy -0.861 eV/atom

* * *

Crystal structures (±1.2 kcal/mol per atom)

Na3ZnHfP3O12
Space group Cc (No. 9), 80 atoms in the conventional cell
Cell: a = 15.290 Å, b = 8.872 Å, c = 9.015 Å, β = 123.34 °
Na ×4 at 0.3018 0.6638 0.9460; neighbours 5 O at 2.28–2.51 Å
Na ×4 at 0.0116 0.6147 0.7694; neighbours 8 O at 2.43–2.77 Å
Na ×4 at 0.6643 0.4422 0.1883; neighbours 6 O at 2.28–2.67 Å
Hf ×4 at 0.8956 0.7535 0.9534; neighbours 6 O at 2.03–2.10 Å
Zn ×4 at 0.0917 0.7430 0.5503; neighbours 6 O at 1.98–2.18 Å
P ×4 at 0.9998 0.9547 0.7614; neighbours 4 O at 1.50–1.56 Å
P ×4 at 0.8561 0.3902 0.7741; neighbours 4 O at 1.51–1.56 Å
P ×4 at 0.1380 0.3906 0.7506; neighbours 4 O at 1.50–1.56 Å
O ×4 at 0.1508 0.5552 0.7231; neighbours 1 P at 1.51 Å, 1 Zn at 2.11 Å, 2 Na at 2.28–2.44 Å
O ×4 at 0.8551 0.5650 0.7905; neighbours 1 P at 1.56 Å, 1 Hf at 2.08 Å, 2 Na at 2.53 Å
O ×4 at 0.4320 0.5478 0.5875; neighbours 1 P at 1.56 Å, 1 Hf at 2.03 Å, 1 Na at 2.51 Å
O ×4 at 0.0545 0.0556 0.9212; neighbours 1 P at 1.50 Å, 1 Zn at 2.04 Å, 1 Na at 2.28 Å
O ×4 at 0.7490 0.3304 0.7130; neighbours 1 P at 1.51 Å, 1 Zn at 2.16 Å, 2 Na at 2.32–2.34 Å
O ×4 at 0.2391 0.3013 0.8078; neighbours 1 P at 1.55 Å, 1 Hf at 2.04 Å, 1 Na at 2.40 Å
O ×4 at 0.8837 0.3636 0.6347; neighbours 1 P at 1.55 Å, 1 Hf at 2.03 Å, 1 Na at 2.77 Å
O ×4 at 0.1100 0.3797 0.8860; neighbours 1 P at 1.50 Å, 1 Zn at 1.98 Å, 1 Na at 2.44 Å
O ×4 at 0.9382 0.3224 0.9529; neighbours 1 P at 1.52 Å, 1 Zn at 2.09 Å, 2 Na at 2.49 Å
O ×4 at 0.0523 0.3115 0.5748; neighbours 1 P at 1.56 Å, 1 Hf at 2.09 Å, 2 Na at 2.55–2.67 Å
O ×4 at 0.0779 0.8579 0.7504; neighbours 1 P at 1.52 Å, 1 Zn at 2.18 Å, 2 Na at 2.43–2.45 Å
O ×4 at 0.9187 0.8501 0.7645; neighbours 1 P at 1.56 Å, 1 Hf at 2.10 Å, 2 Na at 2.41–2.51 Å
Volume 255.4 Å³ per formula unit, formation energy -1253 kcal/mol

---

KBaAg2Te4
Space group I4mm (No. 107), 16 atoms in the conventional cell
Cell: a = 4.504 Å, c = 23.763 Å
K ×2 at 0.0000 0.0000 0.1192; neighbours 8 Te at 3.48–3.67 Å, 4 Ag at 3.82 Å, 4 K at 4.50 Å
Ba ×2 at 0.5000 0.5000 0.3806; neighbours 8 Te at 3.42–3.57 Å, 4 Ag at 3.85 Å, 4 Ba at 4.50 Å
Ag ×4 at 0.0000 0.5000 0.2492; neighbours 4 Te at 2.82–2.94 Å, 4 Ag at 3.19 Å, 2 K at 3.82 Å, 2 Ba at 3.85 Å
Te ×4 at 0.5000 0.0000 0.4974; neighbours 4 Te at 3.19 Å, 2 Ba at 3.57 Å, 2 K at 3.67 Å
Te ×2 at 0.5000 0.5000 0.1781; neighbours 4 Ag at 2.82 Å, 4 K at 3.48 Å
Te ×2 at 0.0000 0.0000 0.3286; neighbours 4 Ag at 2.94 Å, 4 Ba at 3.42 Å
Volume 241.1 Å³ per formula unit, formation energy -160 kcal/mol

---

Li10Co3Ni2Fe3O16
Space group Cm (No. 8), 68 atoms in the conventional cell
Cell: a = 9.998 Å, b = 5.790 Å, c = 9.575 Å, β = 90.08 °
Li ×2 at 0.5038 0.5000 0.4863; neighbours 4 O at 1.80–1.84 Å
Li ×2 at 0.5036 0.5000 0.9824; neighbours 4 O at 1.79–1.83 Å
Li ×4 at 0.5931 0.7927 0.0555; neighbours 6 O at 1.89–2.38 Å
Li ×2 at 0.1927 0.0000 0.5591; neighbours 6 O at 1.90–2.31 Å
Li ×2 at 0.8010 0.0000 0.0576; neighbours 6 O at 1.93–2.38 Å
Li ×4 at 0.4001 0.7935 0.5612; neighbours 6 O at 1.91–2.42 Å
Li ×2 at 0.6645 0.0000 0.2802; neighbours 6 O at 2.04–2.13 Å
Li ×2 at 0.3336 0.0000 0.7806; neighbours 6 O at 2.04–2.09 Å
Fe ×4 at 0.4150 0.7531 0.2858; neighbours 6 O at 1.99–2.04 Å
Fe ×2 at 0.8307 0.0000 0.7855; neighbours 6 O at 1.99–2.05 Å
Co ×2 at 0.1689 0.0000 0.2866; neighbours 6 O at 1.95–1.96 Å
Co ×4 at 0.5851 0.7523 0.7867; neighbours 6 O at 1.94–1.97 Å
Ni ×2 at 0.3343 0.0000 0.0267; neighbours 6 O at 2.07–2.12 Å
Ni ×2 at 0.6680 0.0000 0.5298; neighbours 6 O at 2.07–2.11 Å
O ×2 at 0.5067 0.5000 0.1737; neighbours 4 Li at 1.83–2.34 Å, 1 Co at 1.95 Å, 2 Fe at 2.04 Å
O ×2 at 0.5075 0.5000 0.6781; neighbours 4 Li at 1.84–2.30 Å, 2 Co at 1.95 Å, 1 Fe at 2.05 Å
O ×2 at 0.1624 0.0000 0.8965; neighbours 4 Li at 1.79–2.38 Å, 2 Co at 1.96 Å, 1 Ni at 2.12 Å
O ×4 at 0.5848 0.7400 0.4019; neighbours 4 Li at 1.80–2.42 Å, 1 Co at 1.96 Å, 1 Fe at 2.03 Å, 1 Ni at 2.11 Å
O ×4 at 0.2503 0.7656 0.1670; neighbours 3 Li at 1.93–2.07 Å, 1 Co at 1.95 Å, 1 Fe at 2.00 Å, 1 Ni at 2.09 Å
O ×2 at 0.5111 0.0000 0.6727; neighbours 2 Co at 1.95 Å, 3 Li at 1.95–2.06 Å, 1 Ni at 2.08 Å
O ×2 at 0.6611 0.0000 0.8994; neighbours 2 Co at 1.95 Å, 1 Fe at 2.02 Å, 3 Li at 2.03–2.06 Å
O ×2 at 0.3292 0.0000 0.4054; neighbours 1 Co at 1.96 Å, 3 Li at 2.01–2.04 Å, 2 Fe at 2.02 Å
O ×4 at 0.7426 0.7592 0.6693; neighbours 3 Li at 1.90–2.05 Å, 1 Co at 1.94 Å, 1 Fe at 1.99 Å, 1 Ni at 2.07 Å
O ×4 at 0.4229 0.7446 0.9038; neighbours 4 Li at 1.79–2.38 Å, 1 Co at 1.97 Å, 1 Fe at 2.03 Å, 1 Ni at 2.09 Å
O ×2 at 0.4926 0.0000 0.1660; neighbours 3 Li at 1.89–2.04 Å, 2 Fe at 1.99 Å, 1 Ni at 2.07 Å
O ×2 at 0.8392 0.0000 0.4087; neighbours 4 Li at 1.80–2.32 Å, 2 Fe at 2.03 Å, 1 Ni at 2.07 Å
Volume 277.1 Å³ per formula unit, formation energy -1375 kcal/mol

---

Ba4As3
Space group I-43d (No. 220), 28 atoms in the conventional cell
Cell: a = 9.873 Å
Ba ×16 at 0.0712 0.0712 0.0712; neighbours 6 As at 3.29–3.55 Å, 11 Ba at 3.80–4.71 Å
As ×12 at 0.8750 0.5000 0.7500; neighbours 8 Ba at 3.29–3.55 Å
Volume 240.6 Å³ per formula unit, formation energy -201 kcal/mol